## Relaxed crystal structure (computed, from a machine-learned potential, ±0.05 eV per atom)

SrHg2Sn
Space group I4/mmm (No. 139), 8 atoms in the conventional cell
Cell: a = 5.279 Å, c = 7.433 Å
Sr ×2 at 0.0000 0.0000 0.0000; neighbours 8 Hg at 3.23 Å, 6 Sn at 3.72–3.73 Å
Sn ×2 at 0.0000 0.0000 0.5000; neighbours 8 Hg at 3.23 Å, 6 Sr at 3.72–3.73 Å
Hg ×4 at 0.5000 0.0000 0.2500; neighbours 4 Sn at 3.23 Å, 4 Sr at 3.23 Å
Volume 103.6 Å³ per formula unit, formation energy −1.90 eV per formula unit